Crystal structures of BaLaCl5 (computed, ±5 kJ/mol)

1) P-1, 187.4 Å³ per formula unit, energy above the lowest 0.0 kJ/mol; a = 9.070 Å, b = 10.189 Å, c = 13.186 Å, α = 79.3 °, β = 74.1 °, γ = 75.3 °
   Ba: 9 to 12 Cl at 2.96–3.90 Å
   La: 8 to 9 Cl at 2.75–3.23 Å
   Cl: 1 to 2 La at 2.75–3.23 Å, 1 to 3 Ba at 2.96–3.90 Å

2) P2_1/c, 210.1 Å³ per formula unit, energy above the lowest 34.2 kJ/mol; a = 5.442 Å, b = 15.266 Å, c = 10.423 Å, β = 104.0 °
   Ba: 8 Cl at 3.13–3.26 Å
   La: 7 Cl at 2.76–2.93 Å
   Cl: 1 to 2 La at 2.76–2.93 Å, 1 to 2 Ba at 3.13–3.26 Å

3) P-1, 196.0 Å³ per formula unit, energy above the lowest 19.2 kJ/mol; a = 6.970 Å, b = 10.069 Å, c = 11.170 Å, α = 90.2 °, β = 90.1 °, γ = 91.0 °
   Ba: 8 Cl at 3.03–3.95 Å
   La: 8 Cl at 2.77–3.13 Å
   Cl: 1 to 2 La at 2.77–3.13 Å, 1 to 2 Ba at 3.03–3.95 Å